Relaxed crystal structures (computed, ±0.05 eV/atom)

### Tm3Pt2Ga9
Space group Immm (No. 71), 28 atoms in the conventional cell
Cell: a = 4.144 Å, b = 9.871 Å, c = 12.075 Å
Tm ×2 at 0.5000 0.0000 0.0000
Tm ×4 at 0.0000 0.5000 0.8200
Ga ×2 at 0.5000 0.5000 0.0000
Ga ×8 at 0.5000 0.6248 0.3337
Ga ×8 at 0.5000 0.7194 0.1308
Pt ×4 at 0.0000 0.2793 0.0000
Volume 247.0 Å³ per formula unit, formation energy -0.751 eV/atom

### CaPrSb2O6
Space group P1 (No. 1), 10 atoms in the conventional cell
Cell: a = 5.347 Å, b = 5.719 Å, c = 5.864 Å, α = 112.17 °, β = 114.17 °, γ = 90.35 °
Ca ×1 at 0.5323 0.4595 0.9927
Pr ×1 at 0.9656 0.9482 0.9704
Sb ×1 at 0.2310 0.7053 0.4789
Sb ×1 at 0.7236 0.2116 0.4591
O ×1 at 0.9410 0.3595 0.2842
O ×1 at 0.5716 0.0750 0.6553
O ×1 at 0.8248 0.8757 0.2727
O ×1 at 0.5956 0.5613 0.6364
O ×1 at 0.2112 0.6500 0.1269
O ×1 at 0.4032 0.1539 0.1235
Volume 148.7 Å³ per formula unit, formation energy -2.342 eV/atom


### MoWSeS3
Space group P3m1 (No. 156), 12 atoms in the conventional cell
Cell: a = 3.178 Å, c = 33.457 Å
Mo ×1 at 0.6667 0.3333 0.0992
Mo ×1 at 0.0000 0.0000 0.6557
W ×1 at 0.6667 0.3333 0.4658
W ×1 at 0.0000 0.0000 0.2822
Se ×1 at 0.6667 0.3333 0.7064
Se ×1 at 0.6667 0.3333 0.6049
S ×1 at 0.6667 0.3333 0.3288
S ×1 at 0.0000 0.0000 0.0528
S ×1 at 0.0000 0.0000 0.4192
S ×1 at 0.0000 0.0000 0.1456
S ×1 at 0.0000 0.0000 0.5125
S ×1 at 0.6667 0.3333 0.2356
Volume 146.3 Å³ per formula unit, formation energy −0.850 eV/atom

---

### Cs2ZnH12Se2O14
Space group P2_1/c (No. 14), 62 atoms in the conventional cell
Cell: a = 6.439 Å, b = 12.875 Å, c = 9.422 Å, β = 105.99 °
Cs ×4 at 0.1501 0.3504 0.3671
Zn ×2 at 0.5000 0.0000 0.5000
H ×4 at 0.8343 0.0560 0.4060
H ×4 at 0.1851 0.8648 0.4751
H ×4 at 0.5718 0.4067 0.2697
H ×4 at 0.5915 0.6283 0.2339
H ×4 at 0.1877 0.0947 0.2968
H ×4 at 0.4931 0.8200 0.3502
Se ×4 at 0.2400 0.6429 0.3986
O ×4 at 0.7922 0.0618 0.4977
O ×4 at 0.7029 0.4300 0.4537
O ×4 at 0.5158 0.8934 0.3315
O ×4 at 0.0951 0.7428 0.4211
O ×4 at 0.3399 0.1109 0.3434
O ×4 at 0.4615 0.6840 0.3621
O ×4 at 0.9048 0.0739 0.2402
Volume 375.4 Å³ per formula unit, formation energy −1.280 eV/atom

---

### Li3Fe4B4O12
Space group P1 (No. 1), 46 atoms in the conventional cell
Cell: a = 5.165 Å, b = 5.170 Å, c = 19.704 Å, α = 90.20 °, β = 91.13 °, γ = 119.85 °
Li ×1 at 0.3158 0.3409 0.9202
Li ×1 at 0.3477 0.3252 0.1718
Li ×1 at 0.3313 0.3475 0.4220
Li ×1 at 0.6516 0.6488 0.7885
Li ×1 at 0.6701 0.6658 0.5490
Li ×1 at 0.6596 0.6629 0.0559
Fe ×1 at 0.3187 0.0026 0.8081
Fe ×1 at 0.3269 0.9872 0.3097
Fe ×1 at 0.9840 0.6752 0.9341
Fe ×1 at 0.9945 0.6806 0.4338
Fe ×1 at 0.0217 0.3273 0.5614
Fe ×1 at 0.9941 0.3220 0.0590
Fe ×1 at 0.6729 0.0124 0.6818
Fe ×1 at 0.6800 0.9908 0.1870
B ×1 at 0.6528 0.9956 0.9365
B ×1 at 0.6691 0.0050 0.4366
B ×1 at 0.9915 0.3351 0.8099
B ×1 at 0.9954 0.3265 0.3129
B ×1 at 0.0014 0.6719 0.6845
B ×1 at 0.0029 0.6604 0.1849
B ×1 at 0.3419 0.9996 0.5597
B ×1 at 0.3266 0.9935 0.0617
O ×1 at 0.7408 0.0717 0.7879
O ×1 at 0.7272 0.0897 0.2908
O ×1 at 0.9216 0.2535 0.9504
O ×1 at 0.4037 0.0145 0.9169
O ×1 at 0.9324 0.2633 0.4522
O ×1 at 0.4209 0.0224 0.4145
O ×1 at 0.9641 0.5824 0.8241
O ×1 at 0.3653 0.2718 0.5556
O ×1 at 0.0122 0.5954 0.3284
O ×1 at 0.3380 0.2636 0.0673
O ×1 at 0.2626 0.3497 0.8183
O ×1 at 0.2416 0.2974 0.3215
O ×1 at 0.7480 0.6915 0.6879
O ×1 at 0.7359 0.6495 0.1769
O ×1 at 0.6324 0.7217 0.9431
O ×1 at 0.9864 0.4073 0.6662
O ×1 at 0.6474 0.7321 0.4450
O ×1 at 0.0302 0.4142 0.1702
O ×1 at 0.5913 0.9751 0.5797
O ×1 at 0.5802 0.9782 0.0778
O ×1 at 0.0788 0.7421 0.5432
O ×1 at 0.0649 0.7400 0.0424
O ×1 at 0.2745 0.9132 0.7027
O ×1 at 0.2560 0.9275 0.2065
Volume 228.1 Å³ per formula unit, formation energy −2.222 eV/atom

---

### CaEu4O5
Space group I4/m (No. 87), 20 atoms in the conventional cell
Cell: a = 7.967 Å, c = 5.047 Å
Ca ×2 at 0.0000 0.0000 0.0000
Eu ×8 at 0.1003 0.2986 0.5000
O ×2 at 0.5000 0.5000 0.0000
O ×8 at 0.0966 0.2907 0.0000
Volume 160.1 Å³ per formula unit, formation energy −3.107 eV/atom